Crystal structures (computed, ±5 kJ/mol per atom)

### LiYCd2
Space group F-43m (No. 216), 16 atoms in the conventional cell
Cell: a = 6.935 Å
Li ×4 at 0.0000 0.5000 0.0000; neighbours 4 Y at 3.00 Å, 4 Cd at 3.00 Å
Y ×4 at 0.2500 0.7500 0.2500; neighbours 10 Cd at 3.00–3.47 Å, 4 Li at 3.00 Å
Cd ×4 at 0.7500 0.7500 0.2500; neighbours 4 Cd at 3.00 Å, 4 Li at 3.00 Å, 6 Y at 3.47 Å
Cd ×4 at 0.0000 0.0000 0.0000; neighbours 4 Cd at 3.00 Å, 4 Y at 3.00 Å
Volume 83.4 Å³ per formula unit, formation energy -112 kJ/mol

---

### LiZnCd2
Space group F222 (No. 22), 16 atoms in the conventional cell
Cell: a = 6.550 Å, b = 6.561 Å, c = 6.583 Å
Li ×4 at 0.0000 0.5000 0.0000; neighbours 4 Zn at 2.84 Å, 10 Cd at 2.84–3.29 Å
Zn ×4 at 0.7500 0.2500 0.7500; neighbours 4 Li at 2.84 Å, 10 Cd at 2.84–3.29 Å
Cd ×4 at 0.5000 0.5000 0.0000; neighbours 4 Cd at 2.84 Å, 4 Zn at 2.84 Å, 6 Li at 3.27–3.29 Å
Cd ×4 at 0.2500 0.2500 0.7500; neighbours 4 Cd at 2.84 Å, 4 Li at 2.84 Å, 6 Zn at 3.27–3.29 Å
Volume 70.7 Å³ per formula unit, formation energy -48 kJ/mol

---

### Li2ZnCd
Space group Fm-3m (No. 225), 16 atoms in the conventional cell
Cell: a = 6.377 Å
Li ×8 at 0.2500 0.2500 0.7500; neighbours 4 Zn at 2.76 Å, 4 Cd at 2.76 Å, 6 Li at 3.19 Å
Zn ×4 at 0.5000 0.0000 0.0000; neighbours 8 Li at 2.76 Å, 6 Cd at 3.19 Å
Cd ×4 at 0.5000 0.0000 0.5000; neighbours 8 Li at 2.76 Å, 6 Zn at 3.19 Å
Volume 64.8 Å³ per formula unit, formation energy -60 kJ/mol

---

### LiZnCd2
Space group Fm-3m (No. 225), 16 atoms in the conventional cell
Cell: a = 6.510 Å
Li ×4 at 0.0000 0.0000 0.0000; neighbours 8 Cd at 2.82 Å
Zn ×4 at 0.0000 0.5000 0.0000; neighbours 8 Cd at 2.82 Å
Cd ×8 at 0.2500 0.2500 0.2500; neighbours 4 Zn at 2.82 Å, 4 Li at 2.82 Å, 6 Cd at 3.25 Å
Volume 69.0 Å³ per formula unit, formation energy -61 kJ/mol

---

### Lu11Cd45
Space group F-43m (No. 216), 448 atoms in the conventional cell
Cell: a = 21.227 Å
Lu ×4 at 0.0000 0.5000 0.0000
Lu ×48 at 0.0143 0.6748 0.8252
Lu ×4 at 0.2500 0.7500 0.7500
Lu ×16 at 0.9067 0.9067 0.0933
Lu ×16 at 0.1598 0.6598 0.3402
Cd ×16 at 0.0836 0.5836 0.9164
Cd ×16 at 0.9126 0.9126 0.5874
Cd ×24 at 0.0000 0.6564 0.0000
Cd ×48 at 0.3905 0.7960 0.7040
Cd ×16 at 0.1639 0.6639 0.8361
Cd ×48 at 0.7626 0.9357 0.0643
Cd ×4 at 0.0000 0.5000 0.5000
Cd ×48 at 0.1406 0.5453 0.4547
Cd ×48 at 0.0129 0.6732 0.3268
Cd ×4 at 0.7500 0.7500 0.7500
Cd ×16 at 0.8294 0.8294 0.6706
Cd ×24 at 0.7500 0.9093 0.7500
Cd ×48 at 0.2656 0.9156 0.0844
Volume 1195.5 Å³ per formula unit, formation energy -1102 kJ/mol

---

### LuCd2
Space group P6/mmm (No. 191), 3 atoms in the conventional cell
Cell: a = 4.834 Å, c = 3.372 Å
Lu ×1 at 0.0000 0.0000 0.0000; neighbours 12 Cd at 3.26 Å, 2 Lu at 3.37 Å
Cd ×2 at 0.3333 0.6667 0.5000; neighbours 5 Cd at 2.79–3.37 Å, 6 Lu at 3.26 Å
Volume 68.2 Å³ per formula unit, formation energy -85 kJ/mol

---

### LuCd3
Space group Cmcm (No. 63), 16 atoms in the conventional cell
Cell: a = 6.980 Å, b = 10.550 Å, c = 4.773 Å
Lu ×4 at 0.0000 0.3678 0.7500; neighbours 12 Cd at 3.12–3.52 Å, 2 Lu at 3.67 Å
Cd ×4 at 0.0000 0.8226 0.7500; neighbours 8 Cd at 2.95–3.25 Å, 4 Lu at 3.12–3.52 Å
Cd ×8 at 0.7150 0.5954 0.7500; neighbours 7 Cd at 2.95–3.25 Å, 4 Lu at 3.12–3.24 Å
Volume 87.9 Å³ per formula unit, formation energy -96 kJ/mol

---

### Lu3Cd
Space group Pm-3m (No. 221), 4 atoms in the conventional cell
Cell: a = 4.722 Å
Lu ×3 at 0.0000 0.5000 0.5000; neighbours 8 Lu at 3.34 Å, 4 Cd at 3.34 Å
Cd ×1 at 0.0000 0.0000 0.0000; neighbours 12 Lu at 3.34 Å
Volume 105.3 Å³ per formula unit, formation energy -28 kJ/mol